## Relaxed crystal structures (calculated, ±0.05 eV/atom)

### SnCl4
Space group P2_1/c (No. 14), 20 atoms in the conventional cell
Cell: a = 9.606 Å, b = 6.517 Å, c = 9.697 Å, β = 102.41 °
Sn ×4; neighbours 4 Cl at 2.28 Å
Cl ×4; neighbours 1 Sn at 2.28 Å
Cl ×4; neighbours 1 Sn at 2.28 Å
Cl ×4; neighbours 1 Sn at 2.28 Å
Cl ×4; neighbours 1 Sn at 2.28 Å
Volume 148.2 Å³ per formula unit, formation energy -1.135 eV/atom

### CaAuAs
Space group P6_3/mmc (No. 194), 6 atoms in the conventional cell
Cell: a = 4.378 Å, c = 7.869 Å
Ca ×2; neighbours 6 As at 3.20 Å, 6 Au at 3.20 Å, 8 Ca at 3.93–4.38 Å
As ×2; neighbours 3 Au at 2.53 Å, 6 Ca at 3.20 Å
Au ×2; neighbours 3 As at 2.53 Å, 6 Ca at 3.20 Å
Volume 65.3 Å³ per formula unit, formation energy -0.890 eV/atom

### MgFeMo6S8
Space group P1 (No. 1), 16 atoms in the conventional cell
Cell: a = 6.493 Å, b = 6.557 Å, c = 6.562 Å, α = 97.20 °, β = 94.33 °, γ = 91.72 °
Mg ×1; neighbours 5 S at 2.41–2.74 Å
Fe ×1; neighbours 5 S at 2.37–2.85 Å
Mo ×1; neighbours 5 S at 2.41–2.60 Å, 4 Mo at 2.66–2.68 Å
Mo ×1; neighbours 5 S at 2.41–2.54 Å, 4 Mo at 2.63–2.68 Å
Mo ×1; neighbours 5 S at 2.44–2.51 Å, 4 Mo at 2.63–2.69 Å
Mo ×1; neighbours 5 S at 2.42–2.63 Å, 4 Mo at 2.62–2.69 Å
Mo ×1; neighbours 5 S at 2.40–2.55 Å, 4 Mo at 2.63–2.68 Å
Mo ×1; neighbours 5 S at 2.42–2.53 Å, 4 Mo at 2.62–2.68 Å
S ×1; neighbours 1 Fe at 2.39 Å, 3 Mo at 2.44–2.53 Å, 1 Mg at 2.54 Å
S ×1; neighbours 1 Mg at 2.41 Å, 3 Mo at 2.42–2.47 Å
S ×1; neighbours 4 Mo at 2.40–2.53 Å, 1 Mg at 2.43 Å
S ×1; neighbours 1 Fe at 2.42 Å, 4 Mo at 2.45–2.63 Å
S ×1; neighbours 4 Mo at 2.42–2.55 Å, 1 Fe at 2.85 Å
S ×1; neighbours 1 Fe at 2.37 Å, 4 Mo at 2.41–2.51 Å
S ×1; neighbours 1 Fe at 2.44 Å, 4 Mo at 2.49–2.60 Å, 1 Mg at 2.74 Å
S ×1; neighbours 4 Mo at 2.41–2.54 Å, 1 Mg at 2.62 Å
Volume 276.2 Å³ per formula unit, formation energy -0.814 eV/atom